Crystal structure (computed, from a machine-learned potential, ±3 kJ/mol per atom)

Y6Mn11S20
Space group R-3m (No. 166), 111 atoms in the conventional cell
Cell: a = 3.818 Å, c = 180.246 Å
Y ×6 at 0.0000 0.0000 0.0992; neighbours 6 S at 2.57–2.87 Å
Y ×6 at 0.0000 0.0000 0.7974; neighbours 6 S at 2.57–2.86 Å
Y ×6 at 0.3333 0.6667 0.8176; neighbours 6 S at 2.57–2.86 Å
Mn ×6 at 0.6667 0.3333 0.9352; neighbours 6 S at 2.64 Å
Mn ×6 at 0.3333 0.6667 0.9190; neighbours 6 S at 2.63 Å
Mn ×6 at 0.0000 0.0000 0.9514; neighbours 6 S at 2.64 Å
Mn ×6 at 0.3333 0.6667 0.9676; neighbours 6 S at 2.64 Å
Mn ×3 at 0.0000 0.0000 0.0000; neighbours 6 S at 2.64 Å
Mn ×6 at 0.6667 0.3333 0.9838; neighbours 6 S at 2.64 Å
S ×6 at 0.0000 0.0000 0.7733; neighbours 3 Y at 2.57 Å
S ×6 at 0.3333 0.6667 0.7900; neighbours 3 Y at 2.57 Å
S ×6 at 0.6667 0.3333 0.8075; neighbours 6 Y at 2.86 Å
S ×6 at 0.0000 0.0000 0.8250; neighbours 3 Y at 2.57 Å
S ×6 at 0.6667 0.3333 0.9110; neighbours 3 Mn at 2.63 Å, 3 Y at 2.87 Å
S ×6 at 0.0000 0.0000 0.9271; neighbours 6 Mn at 2.64 Å
S ×6 at 0.3333 0.6667 0.9433; neighbours 6 Mn at 2.64 Å
S ×6 at 0.6667 0.3333 0.9595; neighbours 6 Mn at 2.64 Å
S ×6 at 0.0000 0.0000 0.9757; neighbours 6 Mn at 2.64 Å
S ×6 at 0.3333 0.6667 0.9919; neighbours 6 Mn at 2.64 Å
Volume 758.6 Å³ per formula unit, formation energy -5642 kJ/mol